Relaxed crystal structure (calculated, from a machine-learned potential, ±3 kJ/mol per atom)

LiCr2P2O8
Space group P2_1/c (No. 14), 52 atoms in the conventional cell
Cell: a = 5.518 Å, b = 10.715 Å, c = 10.024 Å, β = 92.69 °
Li ×4 at 0.4836 0.8593 0.5734; neighbours 4 O at 1.94–2.46 Å
Cr ×4 at 0.3989 0.1018 0.7696; neighbours 6 O at 1.91–2.04 Å
Cr ×4 at 0.1349 0.6268 0.5264; neighbours 5 O at 2.01–2.35 Å
P ×4 at 0.3548 0.3639 0.5913; neighbours 4 O at 1.50–1.55 Å
P ×4 at 0.1673 0.6091 0.8415; neighbours 4 O at 1.51–1.58 Å
O ×4 at 0.3621 0.1902 0.9479; neighbours 1 P at 1.55 Å, 1 Li at 2.02 Å, 1 Cr at 2.04 Å
O ×4 at 0.4183 0.9436 0.8750; neighbours 1 P at 1.54 Å, 2 Cr at 2.00–2.35 Å
O ×4 at 0.3911 0.5208 0.8686; neighbours 1 P at 1.57 Å, 2 Li at 1.94–2.46 Å, 1 Cr at 2.04 Å
O ×4 at 0.3260 0.2606 0.6902; neighbours 1 P at 1.50 Å, 1 Cr at 1.91 Å
O ×4 at 0.1311 0.4487 0.5947; neighbours 1 P at 1.53 Å, 2 Cr at 2.03 Å
O ×4 at 0.2609 0.6732 0.7114; neighbours 1 P at 1.58 Å, 2 Cr at 2.01–2.03 Å
O ×4 at 0.1732 0.6981 0.9597; neighbours 1 P at 1.52 Å, 1 Cr at 2.01 Å, 1 Li at 2.10 Å
O ×4 at 0.0761 0.0479 0.6875; neighbours 1 P at 1.51 Å, 1 Cr at 2.01 Å
Volume 148.0 Å³ per formula unit, formation energy -3019 kJ/mol